Polymorphs of CsMg6Mn (calculated, ±7 meV/atom)

a) Pm, 235.7 Å³ per formula unit, relative energy 14 meV/atom
   Cs: 13 Mg at 3.78–4.65 Å, 2 Mn at 3.90–4.66 Å, 3 Cs at 4.00–4.88 Å
   Mg: 0 to 2 Mn at 2.79–3.38 Å, 5 to 8 Mg at 2.91–3.46 Å, 1 to 4 Cs at 3.78–4.65 Å
   Mn: 9 Mg at 2.79–3.38 Å, 2 Cs at 3.90–4.66 Å
b) Cm, 228.4 Å³ per formula unit, relative energy 0 meV/atom
   Cs: 8 Cs at 3.39–5.99 Å, 8 Mg at 4.04–4.25 Å
   Mg: 6 to 10 Mg at 3.00–3.45 Å, 0 to 4 Cs at 4.04–4.25 Å, 0 to 4 Mn at 2.85–3.55 Å
   Mn: 10 Mg at 2.85–3.55 Å, 2 Mn at 3.39 Å

Crystal structures (±0.03 eV/atom)

### Cs2MnO4
Space group Pnma (No. 62), 28 atoms in the conventional cell
Cell: a = 8.361 Å, b = 6.232 Å, c = 11.002 Å
Cs ×4 at 0.6661 0.2500 0.5911
Cs ×4 at 0.9826 0.2500 0.3080
Mn ×4 at 0.2375 0.2500 0.5807
O ×4 at 0.0404 0.2500 0.5878
O ×4 at 0.2920 0.2500 0.4359
O ×8 at 0.3115 0.0347 0.6481
Volume 143.3 Å³ per formula unit, formation energy -1.765 eV/atom

---

### Cs2MnP4O12
Space group P2_1/c (No. 14), 76 atoms in the conventional cell
Cell: a = 7.919 Å, b = 13.187 Å, c = 12.510 Å, β = 116.09 °
Cs ×4 at 0.0611 0.1214 0.6354
Cs ×4 at 0.4300 0.1267 0.3431
Mn ×4 at 0.2459 0.3537 0.4860
P ×4 at 0.4269 0.6717 0.8320
P ×4 at 0.5529 0.4273 0.3777
P ×4 at 0.9167 0.4082 0.5867
P ×4 at 0.1117 0.8130 0.7037
O ×4 at 0.4137 0.3573 0.3882
O ×4 at 0.8418 0.3394 0.6613
O ×4 at 0.2410 0.6158 0.5436
O ×4 at 0.4624 0.9143 0.2532
O ×4 at 0.1210 0.5974 0.1361
O ×4 at 0.0602 0.2482 0.8460
O ×4 at 0.3913 0.2251 0.5985
O ×4 at 0.6686 0.3787 0.1044
O ×4 at 0.4537 0.0379 0.1042
O ×4 at 0.2941 0.7537 0.2292
O ×4 at 0.9155 0.5167 0.6174
O ×4 at 0.9064 0.8621 0.9050
Volume 293.3 Å³ per formula unit, formation energy -2.544 eV/atom

---

### CsMn2P6O18
Space group P-1 (No. 2), 27 atoms in the conventional cell
Cell: a = 5.178 Å, b = 8.750 Å, c = 9.097 Å, α = 88.64 °, β = 74.73 °, γ = 74.61 °
Cs ×1 at 0.0000 0.0000 0.0000
Mn ×1 at 0.5000 0.5000 0.0000
Mn ×1 at 0.5000 0.0000 0.5000
P ×2 at 0.9491 0.4584 0.2075
P ×2 at 0.0962 0.7589 0.5397
P ×2 at 0.4955 0.2525 0.7559
O ×2 at 0.8395 0.3906 0.0962
O ×2 at 0.1889 0.8808 0.6066
O ×2 at 0.8504 0.4012 0.3715
O ×2 at 0.8105 0.6432 0.2361
O ×2 at 0.3184 0.6822 0.3828
O ×2 at 0.7428 0.5649 0.8296
O ×2 at 0.1863 0.2042 0.4815
O ×2 at 0.5668 0.2929 0.8977
O ×2 at 0.5039 0.0850 0.7300
Volume 382.9 Å³ per formula unit, formation energy -2.452 eV/atom

Crystal structures (±1.2 kcal/mol per atom)

Cs2Mo5O16
Space group C2/c (No. 15), 92 atoms in the conventional cell
Cell: a = 21.378 Å, b = 5.517 Å, c = 14.242 Å, β = 122.77 °
Cs ×8 at 0.7780 0.1590 0.1638
Mo ×4 at 0.5000 0.6405 0.2500
Mo ×8 at 0.3902 0.2870 0.0361
Mo ×8 at 0.4388 0.8290 0.8914
O ×8 at 0.4003 0.5445 0.1322
O ×8 at 0.4286 0.6025 0.9641
O ×8 at 0.4911 0.6741 0.8388
O ×8 at 0.3637 0.0520 0.0839
O ×8 at 0.4433 0.1054 0.9812
O ×8 at 0.4716 0.1677 0.8154
O ×8 at 0.3090 0.3512 0.9109
O ×8 at 0.3500 0.8664 0.7780
Volume 353.1 Å³ per formula unit, formation energy -1109 kcal/mol

Sb8Cl2O21
Space group C2/c (No. 15), 124 atoms in the conventional cell
Cell: a = 24.124 Å, b = 5.730 Å, c = 17.634 Å, β = 125.27 °
Sb ×8 at 0.2840 0.9107 0.3548
Sb ×8 at 0.1974 0.9714 0.4944
Sb ×8 at 0.3609 0.0667 0.7070
Sb ×8 at 0.1173 0.0181 0.1578
Cl ×8 at 0.9438 0.3843 0.0594
O ×8 at 0.1771 0.8963 0.5968
O ×8 at 0.2609 0.8488 0.4488
O ×8 at 0.3315 0.1673 0.7915
O ×8 at 0.1108 0.1101 0.2639
O ×8 at 0.2741 0.1579 0.5916
O ×8 at 0.1967 0.8133 0.2436
O ×8 at 0.9072 0.4657 0.0962
O ×8 at 0.4015 0.0625 0.4590
O ×8 at 0.0068 0.5047 0.1015
O ×8 at 0.9539 0.1378 0.0704
O ×4 at 0.0000 0.0513 0.2500
Volume 497.5 Å³ per formula unit, formation energy -566 kcal/mol

InH10C3O11
Space group P2_1/c (No. 14), 200 atoms in the conventional cell
Cell: a = 8.477 Å, b = 11.135 Å, c = 21.581 Å, β = 110.58 °
In ×4 at 0.2648 0.2602 0.2030
In ×4 at 0.6060 0.2504 0.4907
H ×4 at 0.6525 0.4022 0.6464
H ×4 at 0.9701 0.0503 0.9291
H ×4 at 0.1781 0.6509 0.1310
H ×4 at 0.8110 0.1368 0.7509
H ×4 at 0.2001 0.4941 0.1866
H ×4 at 0.2702 0.4756 0.2660
H ×4 at 0.2917 0.0204 0.2259
H ×4 at 0.7935 0.0505 0.6903
H ×4 at 0.2225 0.0443 0.1469
H ×4 at 0.0088 0.2346 0.9657
H ×4 at 0.1680 0.0041 0.0495
H ×4 at 0.2261 0.5533 0.0892
H ×4 at 0.9819 0.2162 0.8524
H ×4 at 0.7819 0.9192 0.6041
H ×4 at 0.4911 0.5521 0.3311
H ×4 at 0.4410 0.8397 0.3172
H ×4 at 0.9968 0.2764 0.7908
H ×4 at 0.0545 0.4818 0.8894
H ×4 at 0.5735 0.8183 0.3886
H ×4 at 0.1842 0.1917 0.9663
C ×4 at 0.3572 0.2307 0.3496
C ×4 at 0.5455 0.9790 0.4768
C ×4 at 0.0270 0.7277 0.9263
C ×4 at 0.5780 0.5234 0.4937
C ×4 at 0.5226 0.2696 0.3418
C ×4 at 0.1080 0.7720 0.8772
O ×4 at 0.7945 0.5620 0.7772
O ×4 at 0.7378 0.0767 0.7205
O ×4 at 0.6429 0.7824 0.5929
O ×4 at 0.1270 0.2951 0.0961
O ×4 at 0.0989 0.0220 0.0760
O ×4 at 0.1633 0.5672 0.1185
O ×4 at 0.7656 0.7885 0.7024
O ×4 at 0.3894 0.5267 0.3381
O ×4 at 0.9154 0.2409 0.8075
O ×4 at 0.5329 0.8698 0.4618
O ×4 at 0.7356 0.2897 0.6000
O ×4 at 0.3063 0.0726 0.1908
O ×4 at 0.5916 0.6349 0.4903
O ×4 at 0.0649 0.1914 0.9402
O ×4 at 0.1210 0.7188 0.9858
O ×4 at 0.0113 0.7882 0.8191
O ×4 at 0.6239 0.0568 0.4575
O ×4 at 0.8351 0.9974 0.6130
O ×4 at 0.6795 0.4467 0.4879
O ×4 at 0.5467 0.7979 0.3421
O ×4 at 0.5179 0.2844 0.2838
O ×4 at 0.3522 0.7799 0.1062
Volume 238.4 Å³ per formula unit, formation energy -712 kcal/mol

CuCrTiS4
Space group P1 (No. 1), 56 atoms in the conventional cell
Cell: a = 7.002 Å, b = 11.646 Å, c = 11.936 Å, α = 91.79 °, β = 91.51 °, γ = 93.05 °
Ti ×1 at 0.9951 0.9069 0.3204
Ti ×1 at 0.9693 0.0974 0.8102
Ti ×1 at 0.9831 0.5863 0.8174
Ti ×1 at 0.0122 0.4040 0.3066
Ti ×1 at 0.4887 0.1717 0.1361
Ti ×1 at 0.4843 0.6706 0.1381
Ti ×1 at 0.4861 0.3642 0.7104
Ti ×1 at 0.7251 0.1400 0.5337
Cr ×1 at 0.6164 0.8694 0.6619
Cr ×1 at 0.2408 0.8656 0.0381
Cr ×1 at 0.2827 0.6509 0.5414
Cr ×1 at 0.7495 0.3680 0.0323
Cr ×1 at 0.7488 0.8593 0.0286
Cr ×1 at 0.2131 0.1328 0.5340
Cr ×1 at 0.7908 0.6353 0.5360
Cr ×1 at 0.2410 0.3671 0.0341
Cu ×1 at 0.5398 0.8481 0.3117
Cu ×1 at 0.4748 0.0899 0.8110
Cu ×1 at 0.4484 0.6093 0.8004
Cu ×1 at 0.4705 0.3879 0.3452
Cu ×1 at 0.0840 0.8312 0.7953
Cu ×1 at 0.9889 0.1562 0.1214
Cu ×1 at 0.9926 0.6433 0.3063
Cu ×1 at 0.9856 0.3397 0.6222
S ×1 at 0.9990 0.9680 0.1241
S ×1 at 0.9504 0.0146 0.6208
S ×1 at 0.0332 0.5305 0.6240
S ×1 at 0.0084 0.4810 0.1177
S ×1 at 0.7168 0.9675 0.8551
S ×1 at 0.2436 0.0240 0.3662
S ×1 at 0.7629 0.5017 0.3741
S ×1 at 0.2400 0.4670 0.8591
S ×1 at 0.5123 0.9785 0.1099
S ×1 at 0.4618 0.0300 0.6142
S ×1 at 0.5203 0.5301 0.6157
S ×1 at 0.5070 0.4775 0.1167
S ×1 at 0.2091 0.9949 0.8839
S ×1 at 0.7386 0.0084 0.3698
S ×1 at 0.2525 0.5262 0.3738
S ×1 at 0.7172 0.4757 0.8638
S ×1 at 0.0319 0.7639 0.4670
S ×1 at 0.9811 0.2476 0.9564
S ×1 at 0.9925 0.7348 0.9636
S ×1 at 0.9815 0.2525 0.4502
S ×1 at 0.5516 0.7646 0.4866
S ×1 at 0.4832 0.2425 0.9602
S ×1 at 0.4792 0.7405 0.9635
S ×1 at 0.4736 0.2710 0.4999
S ×1 at 0.7662 0.7503 0.2024
S ×1 at 0.2170 0.2325 0.7112
S ×1 at 0.8226 0.7294 0.7117
S ×1 at 0.2419 0.2634 0.2127
S ×1 at 0.2499 0.7694 0.2167
S ×1 at 0.7476 0.2439 0.7161
S ×1 at 0.3370 0.7647 0.7061
S ×1 at 0.7585 0.2585 0.2063
Volume 121.4 Å³ per formula unit, formation energy -144 kcal/mol

Na6GaNb3Si6O24
Space group P1 (No. 1), 40 atoms in the conventional cell
Cell: a = 8.870 Å, b = 8.872 Å, c = 8.884 Å, α = 119.50 °, β = 90.47 °, γ = 119.88 °
Na ×1 at 0.4960 0.9981 0.9994
Na ×1 at 0.9898 0.9953 0.4818
Na ×1 at 0.7521 0.1569 0.7784
Na ×1 at 0.2369 0.8573 0.2306
Na ×1 at 0.6175 0.4922 0.2334
Na ×1 at 0.4068 0.5218 0.7689
Nb ×1 at 0.3507 0.7029 0.5619
Nb ×1 at 0.1434 0.2864 0.9332
Nb ×1 at 0.6514 0.2967 0.4361
Ga ×1 at 0.8545 0.7096 0.0633
Si ×1 at 0.7532 0.7843 0.7477
Si ×1 at 0.2439 0.2078 0.2594
Si ×1 at 0.0486 0.5169 0.7659
Si ×1 at 0.4681 0.2175 0.7584
Si ×1 at 0.9509 0.4911 0.2413
Si ×1 at 0.5420 0.7882 0.2424
O ×1 at 0.4262 0.9995 0.7207
O ×1 at 0.0502 0.3259 0.7513
O ×1 at 0.5623 0.9934 0.2713
O ×1 at 0.9490 0.6758 0.2551
O ×1 at 0.7035 0.5760 0.5482
O ×1 at 0.7544 0.7423 0.9012
O ×1 at 0.3060 0.4267 0.4532
O ×1 at 0.2266 0.2514 0.1015
O ×1 at 0.2416 0.6640 0.7482
O ×1 at 0.2877 0.2217 0.7730
O ×1 at 0.7599 0.3267 0.2479
O ×1 at 0.7163 0.7807 0.2306
O ×1 at 0.8696 0.3899 0.5869
O ×1 at 0.6491 0.4038 0.9364
O ×1 at 0.1269 0.5985 0.4112
O ×1 at 0.3550 0.5874 0.0623
O ×1 at 0.0218 0.6528 0.9479
O ×1 at 0.5022 0.2244 0.5795
O ×1 at 0.9841 0.3537 0.0569
O ×1 at 0.4911 0.7748 0.4151
O ×1 at 0.5898 0.8207 0.7397
O ×1 at 0.9353 0.9892 0.7701
O ×1 at 0.4177 0.1886 0.2534
O ×1 at 0.0679 0.0087 0.2364
Volume 496.8 Å³ per formula unit, formation energy -2591 kcal/mol

Fe5RhAl4
Space group P4/mmm (No. 123), 10 atoms in the conventional cell
Cell: a = 2.865 Å, c = 15.000 Å
Al ×2 at 0.0000 0.0000 0.2123
Al ×2 at 0.0000 0.0000 0.4008
Fe ×2 at 0.5000 0.5000 0.1056
Fe ×2 at 0.5000 0.5000 0.3059
Fe ×1 at 0.5000 0.5000 0.5000
Rh ×1 at 0.0000 0.0000 0.0000
Volume 123.1 Å³ per formula unit, formation energy -42 kcal/mol
Same arrangement of atoms: Mg4Ag5Cd